Relaxed crystal structures (computed, ±5 kJ/mol per atom)

### P4S9
Space group P2_1/c (No. 14), 52 atoms in the conventional cell
Cell: a = 8.483 Å, b = 12.563 Å, c = 13.073 Å, β = 114.08 °
P ×4 at 0.9276 0.8122 0.5270; neighbours 3 S at 2.11 Å
P ×4 at 0.5065 0.7674 0.4890; neighbours 4 S at 1.92–2.10 Å
P ×4 at 0.7036 0.5916 0.3798; neighbours 4 S at 1.91–2.10 Å
P ×4 at 0.8260 0.6046 0.6633; neighbours 4 S at 1.92–2.10 Å
S ×4 at 0.4686 0.6664 0.3531; neighbours 2 P at 2.10 Å
S ×4 at 0.0087 0.7204 0.6754; neighbours 2 P at 2.08–2.12 Å
S ×4 at 0.8957 0.5212 0.7981; neighbours 1 P at 1.92 Å
S ×4 at 0.8898 0.7048 0.3947; neighbours 2 P at 2.07–2.11 Å
S ×4 at 0.7876 0.5023 0.5286; neighbours 2 P at 2.10 Å
S ×4 at 0.6701 0.4987 0.2569; neighbours 1 P at 1.91 Å
S ×4 at 0.5900 0.6778 0.6367; neighbours 2 P at 2.09 Å
S ×4 at 0.6875 0.8828 0.4994; neighbours 2 P at 2.08–2.11 Å
S ×4 at 0.2905 0.8326 0.4671; neighbours 1 P at 1.92 Å
Volume 318.0 Å³ per formula unit, formation energy -261 kJ/mol

### CsSrBr3
Space group P1 (No. 1), 5 atoms in the conventional cell
Cell: a = 5.895 Å, b = 5.895 Å, c = 5.896 Å, α = 89.98 °, β = 89.98 °, γ = 89.98 °
Cs ×1 at 0.9946 0.9970 0.9930; neighbours 12 Br at 4.09–4.25 Å
Sr ×1 at 0.4880 0.5000 0.4981; neighbours 6 Br at 2.94 Å
Br ×1 at 0.4842 0.0002 0.4952; neighbours 2 Sr at 2.95 Å, 4 Cs at 4.12–4.22 Å
Br ×1 at 0.9875 0.5044 0.5053; neighbours 2 Sr at 2.94 Å, 4 Cs at 4.09–4.25 Å
Br ×1 at 0.4857 0.4985 0.9985; neighbours 2 Sr at 2.95 Å, 4 Cs at 4.13–4.21 Å
Volume 204.9 Å³ per formula unit, formation energy -1102 kJ/mol

### Y4CI5
Space group C2/m (No. 12), 20 atoms in the conventional cell
Cell: a = 18.312 Å, b = 3.929 Å, c = 8.433 Å, β = 103.15 °
Y ×4 at 0.6350 0.0000 0.5682; neighbours 1 C at 2.41 Å, 5 I at 3.03–3.45 Å
Y ×4 at 0.9996 0.0000 0.6914; neighbours 2 C at 2.54 Å, 4 I at 3.06–3.26 Å
C ×2 at 0.0000 0.5000 0.5000; neighbours 6 Y at 2.41–2.54 Å
I ×4 at 0.6675 0.5000 0.8488; neighbours 3 Y at 3.03–3.06 Å
I ×4 at 0.6716 0.5000 0.3184; neighbours 4 Y at 3.06–3.45 Å
I ×2 at 0.5000 0.0000 0.0000; neighbours 4 Y at 3.26 Å
Volume 295.4 Å³ per formula unit, formation energy -1277 kJ/mol

### Tm2Pd2Cd
Space group P4/mbm (No. 127), 10 atoms in the conventional cell
Cell: a = 7.588 Å, c = 3.612 Å
Tm ×4 at 0.1692 0.6692 0.5000; neighbours 6 Pd at 2.81–2.92 Å, 4 Cd at 3.35 Å, 7 Tm at 3.61–3.99 Å
Cd ×2 at 0.5000 0.5000 0.0000; neighbours 4 Pd at 2.97 Å, 8 Tm at 3.35 Å
Pd ×4 at 0.6307 0.1307 0.0000; neighbours 1 Pd at 2.80 Å, 6 Tm at 2.81–2.92 Å, 2 Cd at 2.97 Å
Volume 104.0 Å³ per formula unit, formation energy -406 kJ/mol
Same arrangement of atoms: Yb2Au2In, Pr2Rh2Cd, Nd2Ni2In, Ce2Au2In

### AlBiN2
Space group Pna2_1 (No. 33), 16 atoms in the conventional cell
Cell: a = 6.024 Å, b = 7.454 Å, c = 5.172 Å
Al ×4 at 0.0252 0.8710 0.0003; neighbours 4 N at 1.84–1.93 Å
Bi ×4 at 0.1138 0.3667 0.0213; neighbours 3 N at 2.14–2.33 Å
N ×4 at 0.0249 0.8908 0.3660; neighbours 2 Al at 1.90–1.93 Å, 2 Bi at 2.24–2.33 Å
N ×4 at 0.2217 0.2583 0.3824; neighbours 2 Al at 1.84–1.87 Å, 1 Bi at 2.14 Å
Volume 58.1 Å³ per formula unit, formation energy -126 kJ/mol

### NiN6Cl2
Space group P1 (No. 1), 9 atoms in the conventional cell
Cell: a = 3.681 Å, b = 4.425 Å, c = 8.222 Å, α = 85.92 °, β = 86.16 °, γ = 76.42 °
Ni ×1 at 0.0129 0.0445 0.9985; neighbours 5 N at 1.93–2.19 Å
N ×1 at 0.3032 0.3490 0.8890; neighbours 2 N at 1.17–1.39 Å, 1 Ni at 2.04 Å
N ×1 at 0.4100 0.8420 0.1503; neighbours 1 N at 1.30 Å, 1 Cl at 1.77 Å, 1 Ni at 1.99 Å
N ×1 at 0.1918 0.6176 0.8651; neighbours 1 N at 1.17 Å, 1 Ni at 2.19 Å
N ×1 at 0.6352 0.5904 0.0999; neighbours 2 N at 1.20–1.30 Å
N ×1 at 0.6211 0.1368 0.8352; neighbours 1 N at 1.39 Å, 1 Cl at 1.75 Å, 1 Ni at 1.99 Å
N ×1 at 0.7827 0.3403 0.1583; neighbours 1 N at 1.20 Å, 1 Ni at 1.93 Å
Cl ×1 at 0.7758 0.2725 0.6442; neighbours 1 N at 1.75 Å
Cl ×1 at 0.2673 0.8069 0.3594; neighbours 1 N at 1.77 Å
Volume 129.7 Å³ per formula unit, formation energy 786 kJ/mol

---

Relaxed crystal structures (±0.05 eV/atom)

### SmFe10Mo2N
Space group Immm (No. 71), 28 atoms in the conventional cell
Cell: a = 4.823 Å, b = 8.621 Å, c = 8.685 Å
Sm ×2 at 0.0000 0.0000 0.5000
Fe ×4 at 0.0000 0.5000 0.7794
Fe ×4 at 0.5000 0.2229 0.5000
Fe ×8 at 0.7500 0.2500 0.7500
Fe ×4 at 0.5000 0.5000 0.3600
Mo ×4 at 0.0000 0.6387 0.5000
N ×2 at 0.5000 0.0000 0.5000
Volume 180.5 Å³ per formula unit, formation energy -0.074 eV/atom

### Sm2Mo6H20TeO36
Space group P-1 (No. 2), 65 atoms in the conventional cell
Cell: a = 8.726 Å, b = 9.288 Å, c = 10.542 Å, α = 72.57 °, β = 75.84 °, γ = 70.93 °
Sm ×2 at 0.2752 0.8267 0.2793
Te ×1 at 0.0000 0.5000 0.0000
Mo ×2 at 0.7221 0.8143 0.0575
Mo ×2 at 0.9462 0.5964 0.2831
Mo ×2 at 0.2385 0.2857 0.2203
H ×2 at 0.4422 0.6927 0.0370
H ×2 at 0.2829 0.6300 0.0852
H ×2 at 0.3729 0.5123 0.4754
H ×2 at 0.4031 0.4847 0.3345
H ×2 at 0.9948 0.0990 0.1779
H ×2 at 0.9424 0.9465 0.1917
H ×2 at 0.5453 0.7642 0.4434
H ×2 at 0.3879 0.7933 0.5504
H ×2 at 0.9867 0.9193 0.4626
H ×2 at 0.0548 0.7589 0.5565
O ×2 at 0.4141 0.5549 0.3823
O ×2 at 0.8850 0.8012 0.1515
O ×2 at 0.8614 0.4732 0.8967
O ×2 at 0.0319 0.3755 0.3310
O ×2 at 0.8250 0.5586 0.1427
O ×2 at 0.9358 0.7176 0.9090
O ×2 at 0.3699 0.2634 0.0519
O ×2 at 0.5513 0.8291 0.1831
O ×2 at 0.0878 0.6608 0.3259
O ×2 at 0.2424 0.0913 0.2955
O ×2 at 0.7741 0.6209 0.4028
O ×2 at 0.3526 0.6766 0.1109
O ×2 at 0.3728 0.3289 0.2874
O ×2 at 0.9961 0.9938 0.2333
O ×2 at 0.4282 0.8134 0.4547
O ×2 at 0.0878 0.8489 0.4917
O ×2 at 0.6971 0.2688 0.2456
O ×2 at 0.7086 0.9980 0.9521
Volume 760.2 Å³ per formula unit, formation energy -1.554 eV/atom

### Fe3Si2O8
Space group P1 (No. 1), 39 atoms in the conventional cell
Cell: a = 5.063 Å, b = 8.459 Å, c = 13.565 Å, α = 105.45 °, β = 100.42 °, γ = 94.95 °
Fe ×1 at 0.0567 0.0195 0.9833
Fe ×1 at 0.7884 0.7528 0.5001
Fe ×1 at 0.7578 0.2664 0.8243
Fe ×1 at 0.7515 0.5140 0.6607
Fe ×1 at 0.1116 0.7798 0.1518
Fe ×1 at 0.3537 0.4432 0.9745
Fe ×1 at 0.3964 0.7627 0.8286
Fe ×1 at 0.0516 0.1706 0.4814
Fe ×1 at 0.0004 0.4153 0.3103
Si ×1 at 0.9460 0.3801 0.0668
Si ×1 at 0.5487 0.8334 0.0364
Si ×1 at 0.8693 0.8885 0.7447
Si ×1 at 0.5566 0.3552 0.4255
Si ×1 at 0.1914 0.8091 0.3978
Si ×1 at 0.2190 0.3821 0.7259
O ×1 at 0.9852 0.6378 0.3881
O ×1 at 0.8330 0.2836 0.3895
O ×1 at 0.9937 0.9395 0.4473
O ×1 at 0.8453 0.3730 0.1703
O ×1 at 0.9695 0.8466 0.6373
O ×1 at 0.6680 0.9372 0.9654
O ×1 at 0.7540 0.8116 0.1337
O ×1 at 0.6733 0.5286 0.5180
O ×1 at 0.4045 0.2276 0.4730
O ×1 at 0.6932 0.3471 0.9637
O ×1 at 0.6580 0.7301 0.7455
O ×1 at 0.3619 0.3898 0.3282
O ×1 at 0.5441 0.3745 0.7360
O ×1 at 0.7081 0.0448 0.7736
O ×1 at 0.4615 0.8230 0.4819
O ×1 at 0.2540 0.8213 0.2894
O ×1 at 0.2827 0.9053 0.0760
O ×1 at 0.1536 0.2551 0.0255
O ×1 at 0.1239 0.5577 0.0775
O ×1 at 0.4340 0.6584 0.9432
O ×1 at 0.0188 0.2753 0.6175
O ×1 at 0.1279 0.3299 0.8242
O ×1 at 0.1518 0.5695 0.7356
O ×1 at 0.1326 0.9107 0.8411
Volume 181.7 Å³ per formula unit, formation energy -2.231 eV/atom

### CsGdZnTe3
Space group Cmcm (No. 63), 24 atoms in the conventional cell
Cell: a = 4.388 Å, b = 16.642 Å, c = 11.645 Å
Cs ×4 at 0.0000 0.2444 0.7500
Gd ×4 at 0.0000 0.5000 0.0000
Zn ×4 at 0.5000 0.4601 0.7500
Te ×8 at 0.5000 0.3758 0.9421
Te ×4 at 0.5000 0.0593 0.7500
Volume 212.6 Å³ per formula unit, formation energy -1.302 eV/atom